## Relaxed crystal structures (computed, ±0.03 eV/atom)

Al2O3
Space group P1 (No. 1), 45 atoms in the conventional cell
Cell: a = 2.929 Å, b = 5.611 Å, c = 26.726 Å, α = 94.24 °, β = 90.34 °, γ = 92.06 °
Al ×1 at 0.6173 0.0756 0.1608
Al ×1 at 0.6048 0.2785 0.0535
Al ×1 at 0.1327 0.8939 0.3731
Al ×1 at 0.1249 0.0987 0.2665
Al ×1 at 0.1048 0.5796 0.1319
Al ×1 at 0.6363 0.9506 0.4785
Al ×1 at 0.0927 0.7818 0.0243
Al ×1 at 0.6259 0.4016 0.3446
Al ×1 at 0.6025 0.5087 0.6364
Al ×1 at 0.6127 0.6020 0.2378
Al ×1 at 0.0966 0.2568 0.9479
Al ×1 at 0.1418 0.8209 0.5637
Al ×1 at 0.1115 0.4591 0.8396
Al ×1 at 0.1406 0.4254 0.4509
Al ×1 at 0.7333 0.5691 0.7385
Al ×1 at 0.6752 0.0227 0.6630
Al ×1 at 0.5851 0.7614 0.9183
Al ×1 at 0.4871 0.9612 0.8093
O ×1 at 0.6139 0.7873 0.1309
O ×1 at 0.6079 0.3339 0.1252
O ×1 at 0.5891 0.7592 0.9880
O ×1 at 0.1343 0.6081 0.3420
O ×1 at 0.1279 0.1553 0.3388
O ×1 at 0.1091 0.5799 0.2015
O ×1 at 0.1209 0.0976 0.1969
O ×1 at 0.6503 0.9486 0.5479
O ×1 at 0.1022 0.5240 0.0600
O ×1 at 0.0959 0.0701 0.0543
O ×1 at 0.6377 0.4140 0.4143
O ×1 at 0.6351 0.9045 0.4093
O ×1 at 0.2192 0.4795 0.7686
O ×1 at 0.6222 0.3421 0.2729
O ×1 at 0.6164 0.8907 0.2676
O ×1 at 0.1704 0.0047 0.6269
O ×1 at 0.1051 0.5467 0.5993
O ×1 at 0.0947 0.9690 0.9179
O ×1 at 0.0878 0.5111 0.9114
O ×1 at 0.1476 0.1561 0.4795
O ×1 at 0.1387 0.7009 0.4885
O ×1 at 0.9716 0.9095 0.7726
O ×1 at 0.6086 0.7411 0.6860
O ×1 at 0.7035 0.3208 0.6846
O ×1 at 0.6004 0.2791 0.9840
O ×1 at 0.5709 0.7097 0.8476
O ×1 at 0.5895 0.2503 0.8382
Volume 48.6 Å³ per formula unit, formation energy −3.383 eV/atom

Al2O3
Space group P1 (No. 1), 100 atoms in the conventional cell
Cell: a = 9.799 Å, b = 10.330 Å, c = 10.558 Å, α = 90.99 °, β = 92.10 °, γ = 92.63 °
Al: neighbours 4 to 6 O at 1.68–2.27 Å
O: neighbours 2 to 4 Al at 1.68–2.27 Å
Volume 53.3 Å³ per formula unit, formation energy −3.237 eV/atom